## Relaxed crystal structures (computed, from a machine-learned potential, ±1.2 kcal/mol per atom)

### Li10NiSi2O10
Space group C2/m (No. 12), 92 atoms in the conventional cell
Cell: a = 29.553 Å, b = 6.009 Å, c = 5.068 Å, β = 99.50 °
Li ×4 at 0.9923 0.5000 0.7393; neighbours 4 O at 1.95–2.03 Å
Li ×8 at 0.9320 0.2897 0.1090; neighbours 5 O at 1.96–2.43 Å
Li ×4 at 0.8672 0.0000 0.2212; neighbours 4 O at 1.87–2.37 Å
Li ×8 at 0.8683 0.2152 0.7611; neighbours 4 O at 1.85–2.00 Å
Li ×4 at 0.8255 0.5000 0.0673; neighbours 5 O at 2.04–2.30 Å
Li ×8 at 0.8054 0.2441 0.3982; neighbours 4 O at 1.83–1.97 Å
Li ×4 at 0.7700 0.5000 0.6754; neighbours 4 O at 1.89–2.02 Å
Si ×4 at 0.8999 0.5000 0.4963; neighbours 4 O at 1.62 Å
Si ×4 at 0.7809 0.0000 0.8715; neighbours 4 O at 1.62–1.65 Å
Ni ×4 at 0.9626 0.0000 0.8413; neighbours 3 O at 1.83–1.91 Å
O ×4 at 0.9499 0.5000 0.4020; neighbours 1 Si at 1.63 Å, 4 Li at 1.95 Å
O ×4 at 0.9067 0.0000 0.9510; neighbours 1 Ni at 1.83 Å, 5 Li at 1.88–2.01 Å
O ×4 at 0.9037 0.5000 0.8226; neighbours 1 Si at 1.64 Å, 4 Li at 2.00 Å
O ×8 at 0.8710 0.2818 0.3780; neighbours 1 Si at 1.62 Å, 5 Li at 1.87–2.43 Å
O ×8 at 0.8064 0.2263 0.7831; neighbours 1 Si at 1.65 Å, 4 Li at 1.85–2.20 Å
O ×4 at 0.7865 0.0000 0.1952; neighbours 1 Si at 1.62 Å, 4 Li at 1.83–2.37 Å
O ×4 at 0.7724 0.5000 0.2789; neighbours 1 Si at 1.63 Å, 4 Li at 1.87–2.04 Å
O ×4 at 0.0000 0.2399 0.0000; neighbours 2 Ni at 1.91 Å, 4 Li at 2.03–2.19 Å
Volume 221.9 Å³ per formula unit, formation energy -1278 kcal/mol

### NaPO4
Space group P1 (No. 1), 24 atoms in the conventional cell
Cell: a = 5.827 Å, b = 6.934 Å, c = 8.770 Å, α = 70.96 °, β = 74.26 °, γ = 74.58 °
Na ×1 at 0.7402 0.6364 0.0871; neighbours 7 O at 2.31–2.91 Å
Na ×1 at 0.2593 0.3691 0.9153; neighbours 6 O at 2.31–2.80 Å
Na ×1 at 0.9174 0.7837 0.6676; neighbours 6 O at 2.30–3.01 Å
Na ×1 at 0.0837 0.2222 0.3342; neighbours 6 O at 2.30–3.02 Å
P ×1 at 0.2865 0.8281 0.9189; neighbours 4 O at 1.48–1.61 Å
P ×1 at 0.7141 0.1776 0.0829; neighbours 4 O at 1.48–1.61 Å
P ×1 at 0.9882 0.2159 0.7474; neighbours 4 O at 1.47–1.63 Å
P ×1 at 0.0124 0.7895 0.2544; neighbours 4 O at 1.47–1.63 Å
O ×1 at 0.0264 0.4292 0.7127; neighbours 1 P at 1.47 Å, 2 Na at 2.30–2.39 Å
O ×1 at 0.9734 0.5765 0.2889; neighbours 1 P at 1.47 Å, 2 Na at 2.30–2.38 Å
O ×1 at 0.9695 0.1286 0.6199; neighbours 1 P at 1.47 Å, 2 Na at 2.32–2.38 Å
O ×1 at 0.0318 0.8763 0.3819; neighbours 1 P at 1.47 Å, 2 Na at 2.33–2.38 Å
O ×1 at 0.2097 0.0730 0.8389; neighbours 2 P at 1.60–1.63 Å, 1 Na at 2.46 Å
O ×1 at 0.7909 0.9328 0.1629; neighbours 2 P at 1.60–1.63 Å, 1 Na at 2.46 Å
O ×1 at 0.1133 0.7181 0.8993; neighbours 1 P at 1.49 Å, 3 Na at 2.31–2.45 Å
O ×1 at 0.8873 0.2877 0.1023; neighbours 1 P at 1.49 Å, 3 Na at 2.31–2.46 Å
O ×1 at 0.5510 0.7610 0.8641; neighbours 1 P at 1.48 Å, 2 Na at 2.31–2.36 Å
O ×1 at 0.4496 0.2447 0.1376; neighbours 1 P at 1.48 Å, 2 Na at 2.31–2.36 Å
O ×1 at 0.7516 0.1810 0.8934; neighbours 2 P at 1.61 Å, 1 Na at 2.80 Å
O ×1 at 0.2490 0.8245 0.1083; neighbours 2 P at 1.61 Å, 1 Na at 2.80 Å
O ×1 at 0.4734 0.5024 0.4234; neighbours 1 O at 1.20 Å, 1 Na at 2.91 Å
O ×1 at 0.5266 0.4733 0.5537; neighbours 1 O at 1.20 Å
O ×1 at 0.4774 0.9013 0.5069; neighbours 1 O at 1.21 Å
O ×1 at 0.5171 0.0670 0.4981; neighbours 1 O at 1.21 Å, 2 Na at 3.01 Å
Volume 79.1 Å³ per formula unit, formation energy -290 kcal/mol

### Ba2MgHoSbO6
Space group P1 (No. 1), 11 atoms in the conventional cell
Cell: a = 5.812 Å, b = 6.424 Å, c = 6.746 Å, α = 62.48 °, β = 83.66 °, γ = 76.26 °
Ba ×1 at 0.9487 0.2403 0.4815; neighbours 6 O at 2.55–3.08 Å
Ba ×1 at 0.4500 0.4731 0.0235; neighbours 6 O at 2.57–2.87 Å
Ho ×1 at 0.9663 0.9189 0.0967; neighbours 6 O at 2.14–2.36 Å
Mg ×1 at 0.4574 0.0306 0.8985; neighbours 4 O at 1.89–2.13 Å
Sb ×1 at 0.4768 0.8057 0.3901; neighbours 3 O at 1.99 Å
O ×1 at 0.2172 0.9328 0.8137; neighbours 1 Mg at 1.90 Å, 1 Ho at 2.25 Å, 2 Ba at 2.56–2.69 Å
O ×1 at 0.1776 0.5769 0.3062; neighbours 1 Ho at 2.14 Å, 2 Ba at 2.55–2.57 Å
O ×1 at 0.6504 0.7241 0.1549; neighbours 1 Sb at 1.99 Å, 1 Mg at 2.09 Å, 1 Ho at 2.36 Å, 2 Ba at 2.68–3.08 Å
O ×1 at 0.2535 0.0782 0.1629; neighbours 1 Sb at 1.99 Å, 1 Mg at 2.13 Å, 1 Ho at 2.33 Å, 2 Ba at 2.75–3.03 Å
O ×1 at 0.7012 0.0156 0.3440; neighbours 1 Sb at 1.99 Å, 1 Ho at 2.34 Å, 2 Ba at 2.74–2.87 Å
O ×1 at 0.7009 0.2039 0.8280; neighbours 1 Mg at 1.89 Å, 1 Ho at 2.29 Å, 2 Ba at 2.55–2.71 Å
Volume 217.0 Å³ per formula unit, formation energy -701 kcal/mol

### SrRhO3
Space group Imma (No. 74), 20 atoms in the conventional cell
Cell: a = 5.468 Å, b = 7.769 Å, c = 5.607 Å
Sr ×4 at 0.0000 0.2500 0.0056; neighbours 12 O at 2.40–3.21 Å
Rh ×4 at 0.5000 0.5000 0.0000; neighbours 6 O at 1.99 Å
O ×8 at 0.7500 0.5446 0.7500; neighbours 2 Rh at 1.99 Å, 4 Sr at 2.51–3.03 Å
O ×4 at 0.5000 0.7500 0.0775; neighbours 2 Rh at 1.99 Å, 4 Sr at 2.40–3.21 Å
Volume 59.5 Å³ per formula unit, formation energy -205 kcal/mol

### MgPb2
Space group I4/mmm (No. 139), 6 atoms in the conventional cell
Cell: a = 3.422 Å, c = 13.677 Å
Mg ×2 at 0.5000 0.5000 0.0000; neighbours 8 Pb at 3.21 Å, 4 Mg at 3.42 Å
Pb ×4 at 0.5000 0.5000 0.6537; neighbours 4 Mg at 3.21 Å, 8 Pb at 3.42–3.58 Å
Volume 80.1 Å³ per formula unit, formation energy -3 kcal/mol

### Na8Zn2Y2Si3S3O24
Space group P1 (No. 1), 126 atoms in the conventional cell
Cell: a = 9.006 Å, b = 9.150 Å, c = 22.183 Å, α = 88.79 °, β = 88.86 °, γ = 61.17 °
Na: neighbours 5 to 8 O at 2.21–3.05 Å
Y: neighbours 6 to 7 O at 2.11–2.56 Å
Zn: neighbours 3 to 5 O at 1.89–2.34 Å
Si: neighbours 4 O at 1.60–1.66 Å
S: neighbours 4 O at 1.46–1.50 Å
O: neighbours 0 to 1 Si at 1.60–1.66 Å, 0 to 1 Zn at 1.89–2.34 Å, 1 to 4 Na at 2.21–3.05 Å, 0 to 1 S at 1.46–1.50 Å, 0 to 1 Y at 2.11–2.56 Å
Volume 533.7 Å³ per formula unit, formation energy -2380 kcal/mol

* * *

## Relaxed crystal structure (±0.03 eV per atom)

Tb2GdGa5O12
Space group I4_122 (No. 98), 160 atoms in the conventional cell
Cell: a = 12.301 Å, c = 12.299 Å
Tb ×4 at 0.5000 0.0000 0.7500; neighbours 8 O at 2.35–2.44 Å
Tb ×8 at 0.7500 0.1250 0.3750; neighbours 8 O at 2.35–2.44 Å
Tb ×4 at 0.5000 0.5000 0.0000; neighbours 8 O at 2.35–2.44 Å
Gd ×8 at 0.7500 0.8751 0.8750; neighbours 8 O at 2.36–2.45 Å
Ga ×8 at 0.7500 0.6246 0.8750; neighbours 4 O at 1.84 Å
Ga ×8 at 0.6253 0.2500 0.6250; neighbours 4 O at 1.84 Å
Ga ×8 at 0.0000 0.5000 0.5000; neighbours 4 O at 1.84 Å
Ga ×16 at 0.7499 0.0004 0.1251; neighbours 6 O at 1.99 Å
O ×16 at 0.8050 0.0290 0.9757; neighbours 2 Ga at 1.84–1.99 Å, 1 Gd at 2.36 Å, 1 Tb at 2.44 Å
O ×16 at 0.7210 0.6491 0.1795; neighbours 2 Ga at 1.84–1.99 Å, 2 Gd at 2.36–2.45 Å
O ×16 at 0.6005 0.9458 0.5970; neighbours 2 Ga at 1.84–1.99 Å, 1 Tb at 2.35 Å, 1 Gd at 2.45 Å
O ×16 at 0.6951 0.9720 0.2746; neighbours 2 Ga at 1.84–1.99 Å, 2 Tb at 2.35–2.44 Å
O ×16 at 0.7779 0.3503 0.0699; neighbours 2 Ga at 1.84–1.99 Å, 2 Tb at 2.35–2.44 Å
O ×16 at 0.3997 0.5550 0.1532; neighbours 2 Ga at 1.84–1.99 Å, 2 Tb at 2.35–2.44 Å
Volume 232.6 Å³ per formula unit, formation energy -58.84 eV per formula unit